Relaxed crystal structures (computed, machine-learned potential, ±5 kJ/mol per atom)

Co2PO4F
Space group C2/c (No. 15), 64 atoms in the conventional cell
Cell: a = 12.965 Å, b = 6.378 Å, c = 9.712 Å, β = 119.22 °
Co ×8 at 0.3460 0.8964 0.6445; neighbours 2 F at 2.04–2.28 Å, 4 O at 2.05–2.10 Å
Co ×8 at 0.0585 0.7791 0.0044; neighbours 1 F at 2.00 Å, 4 O at 2.02–2.10 Å
P ×8 at 0.6754 0.4024 0.8086; neighbours 4 O at 1.53 Å
O ×8 at 0.6321 0.2130 0.8647; neighbours 1 P at 1.54 Å, 2 Co at 2.05 Å
O ×8 at 0.3054 0.5842 0.5778; neighbours 1 P at 1.54 Å, 2 Co at 2.08 Å
O ×8 at 0.7894 0.3478 0.8060; neighbours 1 P at 1.53 Å, 2 Co at 2.05–2.10 Å
O ×8 at 0.5793 0.4603 0.6413; neighbours 1 P at 1.53 Å, 2 Co at 2.02–2.06 Å
F ×8 at 0.4896 0.8919 0.6118; neighbours 3 Co at 2.00–2.28 Å
Volume 87.6 Å³ per formula unit, formation energy -1644 kJ/mol

Sr4MgCr2S2O6
Space group P-4m2 (No. 115), 15 atoms in the conventional cell
Cell: a = 3.877 Å, c = 15.714 Å
Sr ×2 at 0.5000 0.0000 0.6924; neighbours 4 O at 2.50 Å, 4 S at 3.12 Å
Sr ×2 at 0.5000 0.0000 0.9142; neighbours 9 O at 2.44–2.75 Å
Mg ×1 at 0.0000 0.0000 0.5000; neighbours 4 S at 2.48 Å
Cr ×2 at 0.0000 0.5000 0.8107; neighbours 5 O at 1.88–1.96 Å
S ×2 at 0.0000 0.5000 0.5980; neighbours 2 Mg at 2.48 Å, 4 Sr at 3.12 Å
O ×2 at 0.5000 0.5000 0.7939; neighbours 2 Cr at 1.96 Å, 4 Sr at 2.51–2.71 Å
O ×2 at 0.0000 0.0000 0.7931; neighbours 2 Cr at 1.96 Å, 4 Sr at 2.50–2.72 Å
O ×2 at 0.0000 0.5000 0.9306; neighbours 1 Cr at 1.88 Å, 5 Sr at 2.44–2.75 Å
Volume 236.2 Å³ per formula unit, formation energy -3784 kJ/mol

Fe7H8Si3O18
Space group P1 (No. 1), 36 atoms in the conventional cell
Cell: a = 5.418 Å, b = 8.932 Å, c = 8.989 Å, α = 63.86 °, β = 72.56 °, γ = 72.46 °
Fe ×1 at 0.5354 0.1162 0.7847; neighbours 4 O at 1.86–1.90 Å
Fe ×1 at 0.5824 0.0808 0.4191; neighbours 6 O at 2.05–2.22 Å
Fe ×1 at 0.0889 0.5818 0.9127; neighbours 6 O at 2.05–2.18 Å
Fe ×1 at 0.0856 0.2465 0.2463; neighbours 6 O at 2.04–2.20 Å
Fe ×1 at 0.5863 0.7508 0.7494; neighbours 6 O at 2.03–2.18 Å
Fe ×1 at 0.0770 0.9187 0.5814; neighbours 6 O at 1.99–2.06 Å
Fe ×1 at 0.5905 0.4124 0.0820; neighbours 6 O at 2.04–2.18 Å
Si ×1 at 0.0756 0.6035 0.2741; neighbours 4 O at 1.60–1.65 Å
Si ×1 at 0.0339 0.2857 0.6058; neighbours 4 O at 1.61–1.66 Å
Si ×1 at 0.5725 0.7690 0.1175; neighbours 4 O at 1.61–1.67 Å
H ×1 at 0.5482 0.7827 0.4407; neighbours 1 O at 0.97 Å
H ×1 at 0.0477 0.2894 0.9316; neighbours 1 O at 0.97 Å
H ×1 at 0.0595 0.6153 0.6033; neighbours 1 O at 0.97 Å
H ×1 at 0.5340 0.1011 0.1247; neighbours 1 O at 0.97 Å
H ×1 at 0.0768 0.9263 0.2908; neighbours 1 O at 0.97 Å
H ×1 at 0.5654 0.4479 0.7779; neighbours 1 O at 0.98 Å
H ×1 at 0.6221 0.3783 0.4015; neighbours 1 O at 0.96 Å
H ×1 at 0.0960 0.9094 0.8752; neighbours 1 O at 0.96 Å
O ×1 at 0.1899 0.2233 0.7563; neighbours 1 Si at 1.61 Å, 1 Fe at 1.86 Å
O ×1 at 0.7722 0.7082 0.2518; neighbours 2 Si at 1.65–1.67 Å
O ×1 at 0.0709 0.4810 0.4727; neighbours 2 Si at 1.63–1.66 Å
O ×1 at 0.5506 0.9704 0.0128; neighbours 1 Si at 1.61 Å, 1 Fe at 1.90 Å
O ×1 at 0.7229 0.2938 0.6831; neighbours 1 Si at 1.61 Å, 1 Fe at 1.88 Å
O ×1 at 0.2737 0.7331 0.2271; neighbours 2 Si at 1.65–1.67 Å
O ×1 at 0.6901 0.9852 0.6548; neighbours 4 Fe at 1.86–2.10 Å
O ×1 at 0.1813 0.4954 0.1575; neighbours 1 Si at 1.60 Å, 3 Fe at 2.12–2.18 Å
O ×1 at 0.1524 0.1574 0.5043; neighbours 1 Si at 1.64 Å, 3 Fe at 2.06–2.22 Å
O ×1 at 0.6811 0.6623 0.9979; neighbours 1 Si at 1.61 Å, 3 Fe at 2.12–2.18 Å
O ×1 at 0.4684 0.8456 0.5131; neighbours 1 H at 0.97 Å, 3 Fe at 2.01–2.13 Å
O ×1 at 0.9901 0.3461 0.0104; neighbours 1 H at 0.97 Å, 3 Fe at 2.04–2.07 Å
O ×1 at 0.0006 0.6840 0.6704; neighbours 1 H at 0.97 Å, 3 Fe at 2.01–2.12 Å
O ×1 at 0.4857 0.1748 0.1868; neighbours 1 H at 0.97 Å, 3 Fe at 2.04–2.09 Å
O ×1 at 0.9988 0.0004 0.3522; neighbours 1 H at 0.97 Å, 3 Fe at 1.99–2.13 Å
O ×1 at 0.4913 0.5187 0.8441; neighbours 1 H at 0.98 Å, 3 Fe at 2.03–2.09 Å
O ×1 at 0.6828 0.3194 0.3258; neighbours 1 H at 0.96 Å, 3 Fe at 2.08–2.13 Å
O ×1 at 0.1671 0.8372 0.8123; neighbours 1 H at 0.96 Å, 3 Fe at 2.03–2.18 Å
Volume 365.2 Å³ per formula unit, formation energy -6358 kJ/mol

PbSn2Se3
Space group P-3m1 (No. 164), 6 atoms in the conventional cell
Cell: a = 4.241 Å, c = 10.400 Å
Sn ×2 at 0.3333 0.6667 0.1640; neighbours 6 Se at 2.97 Å
Pb ×1 at 0.0000 0.0000 0.5000; neighbours 6 Se at 3.05 Å
Se ×2 at 0.3333 0.6667 0.6742; neighbours 3 Sn at 2.97 Å, 3 Pb at 3.05 Å
Se ×1 at 0.0000 0.0000 0.0000; neighbours 6 Sn at 2.98 Å
Volume 162.0 Å³ per formula unit, formation energy -272 kJ/mol
Same arrangement of atoms: Ce2ThS3, In3SbTe2, K3I2Br, LiFe2O3

K2Nb3Se6
Space group Amm2 (No. 38), 44 atoms in the conventional cell
Cell: a = 16.420 Å, b = 10.523 Å, c = 6.075 Å
K ×4 at 0.0000 0.6664 0.6662; neighbours 6 Se at 3.19 Å
K ×4 at 0.5000 0.1669 0.4997; neighbours 6 Se at 3.20 Å
Nb ×8 at 0.2497 0.1672 0.4995; neighbours 6 Se at 2.60–2.62 Å
Nb ×4 at 0.2489 0.0000 0.0013; neighbours 6 Se at 2.59–2.61 Å
Se ×8 at 0.3493 0.8353 0.8346; neighbours 3 Nb at 2.60 Å, 2 K at 3.20 Å
Se ×4 at 0.3493 0.0000 0.3311; neighbours 3 Nb at 2.59–2.61 Å, 2 K at 3.20 Å
Se ×8 at 0.1497 0.8347 0.8314; neighbours 3 Nb at 2.60–2.62 Å, 2 K at 3.19 Å
Se ×4 at 0.1497 0.0000 0.3374; neighbours 3 Nb at 2.60 Å, 2 K at 3.19 Å
Volume 262.4 Å³ per formula unit, formation energy -1264 kJ/mol

RbK2InBr6
Space group Fm-3m (No. 225), 40 atoms in the conventional cell
Cell: a = 11.513 Å
K ×8 at 0.7500 0.7500 0.7500; neighbours 12 Br at 4.08 Å
Rb ×4 at 0.5000 0.0000 0.0000; neighbours 6 Br at 3.12 Å
In ×4 at 0.5000 0.5000 0.0000; neighbours 6 Br at 2.63 Å
Br ×24 at 0.2288 0.5000 0.5000; neighbours 1 In at 2.63 Å, 1 Rb at 3.12 Å, 4 K at 4.08 Å
Volume 381.5 Å³ per formula unit, formation energy -1451 kJ/mol
Same arrangement of atoms: K2LiCeCl6, Ba2SrFeO6, Cs2NaDyCl6, K2NaInF6

Ta2ReCu
Space group Imm2 (No. 44), 8 atoms in the conventional cell
Cell: a = 3.210 Å, b = 4.425 Å, c = 8.862 Å
Ta ×2 at 0.5000 0.5000 0.2608; neighbours 4 Re at 2.65–3.21 Å, 4 Cu at 2.74 Å, 6 Ta at 2.83–3.21 Å
Ta ×2 at 0.5000 0.0000 0.4981; neighbours 4 Re at 2.73 Å, 4 Cu at 2.78–3.10 Å, 6 Ta at 2.83–3.21 Å
Cu ×2 at 0.0000 0.0000 0.2423; neighbours 4 Re at 2.69–3.17 Å, 8 Ta at 2.74–3.10 Å, 2 Cu at 3.21 Å
Re ×2 at 0.0000 0.5000 0.4989; neighbours 8 Ta at 2.65–3.21 Å, 4 Cu at 2.69–3.17 Å, 2 Re at 3.21 Å
Volume 62.9 Å³ per formula unit, formation energy 23 kJ/mol

K2CdSnS4
Space group C2/c (No. 15), 64 atoms in the conventional cell
Cell: a = 10.932 Å, b = 10.907 Å, c = 14.726 Å, β = 96.30 °
K ×8 at 0.7723 0.0942 0.3788; neighbours 7 S at 3.17–3.49 Å
K ×8 at 0.5124 0.8382 0.3819; neighbours 7 S at 3.14–3.47 Å
Cd ×8 at 0.8645 0.0359 0.6605; neighbours 4 S at 2.44–2.61 Å
Sn ×8 at 0.6013 0.7935 0.6437; neighbours 4 S at 2.36–2.46 Å
S ×8 at 0.4389 0.6944 0.5525; neighbours 1 Sn at 2.37 Å, 1 Cd at 2.54 Å, 3 K at 3.14–3.49 Å
S ×8 at 0.6842 0.9475 0.5546; neighbours 1 Sn at 2.37 Å, 1 Cd at 2.56 Å, 3 K at 3.22–3.38 Å
S ×4 at 0.5000 0.3924 0.7500; neighbours 2 Cd at 2.44 Å, 4 K at 3.17–3.29 Å
S ×8 at 0.7512 0.1678 0.7728; neighbours 1 Sn at 2.36 Å, 1 Cd at 2.61 Å, 4 K at 3.21–3.47 Å
S ×4 at 0.5000 0.9226 0.7500; neighbours 2 Sn at 2.46 Å, 4 K at 3.25–3.35 Å
Volume 218.2 Å³ per formula unit, formation energy -800 kJ/mol

* * *

Relaxed crystal structure (±3 kJ/mol per atom)

Li2Cr3WO8
Space group P4_32_12 (No. 96), 56 atoms in the conventional cell
Cell: a = 8.353 Å, c = 8.263 Å
Li ×8 at 0.7436 0.9966 0.6187
Cr ×4 at 0.8707 0.1293 0.2500
Cr ×8 at 0.8774 0.3767 0.4986
W ×4 at 0.8752 0.8752 0.0000
O ×8 at 0.8635 0.1141 0.0096
O ×8 at 0.8661 0.8845 0.2326
O ×8 at 0.8604 0.6109 0.5132
O ×8 at 0.8639 0.3870 0.7415
Volume 144.1 Å³ per formula unit, formation energy -3097 kJ/mol
Same arrangement of atoms: Li2MnCr3O8, Li2Ni3SnO8, Li2CoFe3O8, Li2CoNi3O8